## Relaxed crystal structures (calculated, ±0.05 eV/atom)

FeH2Cl5O3
Space group Pnma (No. 62), 44 atoms in the conventional cell
Cell: a = 12.540 Å, b = 9.547 Å, c = 6.316 Å
Fe ×4 at 0.8848 0.2500 0.9009; neighbours 1 O at 1.63 Å, 5 Cl at 2.14–2.51 Å
H ×8 at 0.5845 0.0537 0.7070; neighbours 1 O at 0.99 Å
Cl ×4 at 0.7838 0.2500 0.1745; neighbours 1 Fe at 2.14 Å
Cl ×4 at 0.7223 0.2500 0.6692; neighbours 1 Fe at 2.51 Å
Cl ×8 at 0.8799 0.0206 0.8522; neighbours 1 Fe at 2.21 Å
Cl ×4 at 0.9894 0.2500 0.5660; neighbours 1 Fe at 2.49 Å
O ×4 at 0.9959 0.2500 0.0355; neighbours 1 Fe at 1.63 Å
O ×8 at 0.8811 0.5805 0.3422; neighbours 1 H at 0.99 Å
Volume 189.0 Å³ per formula unit, formation energy -0.094 eV/atom

Rb2FeH2Cl5O
Space group Pnma (No. 62), 44 atoms in the conventional cell
Cell: a = 13.630 Å, b = 9.794 Å, c = 7.002 Å
Rb ×8 at 0.1436 0.4979 0.8407; neighbours 10 Cl at 3.29–3.70 Å
Fe ×4 at 0.3858 0.2500 0.8033; neighbours 1 O at 2.09 Å, 5 Cl at 2.33–2.39 Å
H ×8 at 0.5346 0.3303 0.0466; neighbours 1 O at 0.97 Å
Cl ×4 at 0.2522 0.2500 0.5961; neighbours 1 Fe at 2.33 Å, 4 Rb at 3.32–3.36 Å
Cl ×4 at 0.2788 0.2500 0.0672; neighbours 1 Fe at 2.35 Å, 4 Rb at 3.30–3.44 Å
Cl ×4 at 0.4933 0.2500 0.5343; neighbours 1 Fe at 2.39 Å, 4 Rb at 3.29–3.38 Å
Cl ×8 at 0.3972 0.4924 0.8181; neighbours 1 Fe at 2.38 Å, 4 Rb at 3.39–3.70 Å
O ×4 at 0.5077 0.2500 0.9843; neighbours 2 H at 0.97 Å, 1 Fe at 2.09 Å
Volume 233.7 Å³ per formula unit, formation energy -1.584 eV/atom

FeHfCl6
Space group P-31c (No. 163), 16 atoms in the conventional cell
Cell: a = 6.248 Å, c = 11.676 Å
Hf ×2 at 0.3333 0.6667 0.2500; neighbours 6 Cl at 2.45 Å
Fe ×2 at 0.0000 0.0000 0.2500; neighbours 6 Cl at 2.48 Å
Cl ×12 at 0.6631 0.9780 0.1297; neighbours 1 Hf at 2.45 Å, 1 Fe at 2.48 Å
Volume 197.3 Å³ per formula unit, formation energy -1.761 eV/atom
Same arrangement of atoms: FeZrCl6

KFeCl3
Space group Pnma (No. 62), 20 atoms in the conventional cell
Cell: a = 8.668 Å, b = 3.811 Å, c = 13.965 Å
K ×4 at 0.0613 0.7500 0.1736; neighbours 9 Cl at 3.15–3.76 Å
Fe ×4 at 0.3358 0.7500 0.9472; neighbours 6 Cl at 2.35–2.58 Å
Cl ×4 at 0.0216 0.2500 0.5995; neighbours 3 Fe at 2.46–2.58 Å, 2 K at 3.25–3.76 Å
Cl ×4 at 0.1757 0.2500 0.0069; neighbours 2 Fe at 2.50 Å, 3 K at 3.17–3.25 Å
Cl ×4 at 0.2240 0.7500 0.7939; neighbours 1 Fe at 2.35 Å, 4 K at 3.15 Å
Volume 115.3 Å³ per formula unit, formation energy -1.662 eV/atom

K6LiFe24S26Cl
Space group Pm-3m (No. 221), 58 atoms in the conventional cell
Cell: a = 10.390 Å
K ×6 at 0.2032 0.5000 0.5000; neighbours 1 Cl at 3.08 Å, 8 S at 3.30–3.43 Å
Li ×1 at 0.0000 0.0000 0.0000; neighbours 6 S at 2.54 Å
Fe ×24 at 0.6305 0.8693 0.8693; neighbours 4 S at 2.31–2.32 Å
S ×12 at 0.0000 0.5000 0.2562; neighbours 4 Fe at 2.32 Å, 2 K at 3.30 Å
S ×6 at 0.0000 0.7559 0.0000; neighbours 4 Fe at 2.32 Å, 1 Li at 2.54 Å
S ×8 at 0.2715 0.7285 0.7285; neighbours 3 Fe at 2.31 Å, 3 K at 3.43 Å
Cl ×1 at 0.5000 0.5000 0.5000; neighbours 6 K at 3.08 Å
Volume 1121.6 Å³ per formula unit, formation energy -0.719 eV/atom

K6Fe24S26Cl
Space group I4/mmm (No. 139), 114 atoms in the conventional cell
Cell: a = 10.376 Å, c = 20.623 Å
K ×8 at 0.5000 0.7953 0.5000; neighbours 1 Cl at 3.06 Å, 8 S at 3.29–3.41 Å
K ×4 at 0.5000 0.5000 0.6526; neighbours 1 Cl at 3.15 Å, 8 S at 3.26–3.44 Å
Fe ×16 at 0.8694 0.1306 0.5657; neighbours 4 S at 2.30 Å
Fe ×32 at 0.1311 0.3702 0.6845; neighbours 4 S at 2.30–2.32 Å
S ×16 at 0.5000 0.7451 0.7515; neighbours 4 Fe at 2.30–2.32 Å, 1 K at 3.26 Å
S ×8 at 0.5000 0.0000 0.6217; neighbours 4 Fe at 2.31 Å, 2 K at 3.29 Å
S ×16 at 0.2279 0.2279 0.8860; neighbours 3 Fe at 2.30 Å, 3 K at 3.41–3.44 Å
S ×4 at 0.5000 0.5000 0.8719; neighbours 4 Fe at 2.31 Å
S ×8 at 0.7553 0.5000 0.0000; neighbours 4 Fe at 2.31 Å, 2 K at 3.31 Å
Cl ×2 at 0.5000 0.5000 0.5000; neighbours 6 K at 3.06–3.15 Å
Volume 1110.2 Å³ per formula unit, formation energy -0.694 eV/atom

RbLaFeZr6Cl18
Space group P-31c (No. 163), 54 atoms in the conventional cell
Cell: a = 9.533 Å, c = 18.279 Å
Rb ×2 at 0.3333 0.6667 0.7500; neighbours 12 Cl at 3.75–3.97 Å
La ×2 at 0.6667 0.3333 0.7500; neighbours 6 Cl at 2.80 Å
Zr ×12 at 0.8176 0.0421 0.5758; neighbours 5 Cl at 2.54–2.66 Å
Fe ×2 at 0.0000 0.0000 0.5000
Cl ×12 at 0.2794 0.4292 0.5005; neighbours 2 Zr at 2.54 Å
Cl ×12 at 0.0435 0.2363 0.6614; neighbours 2 Zr at 2.55 Å, 1 Rb at 3.97 Å
Cl ×12 at 0.6082 0.0687 0.6628; neighbours 1 Zr at 2.66 Å, 1 La at 2.80 Å, 1 Rb at 3.75 Å
Volume 719.3 Å³ per formula unit, formation energy -2.061 eV/atom

Li6FeCl8
Space group Fm-3m (No. 225), 60 atoms in the conventional cell
Cell: a = 10.149 Å
Li ×24 at 0.7500 0.7500 0.0000; neighbours 6 Cl at 2.54 Å
Fe ×4 at 0.0000 0.0000 0.5000; neighbours 6 Cl at 2.47 Å
Cl ×8 at 0.7500 0.7500 0.2500; neighbours 6 Li at 2.54 Å
Cl ×24 at 0.7433 0.0000 0.0000; neighbours 1 Fe at 2.47 Å, 4 Li at 2.54 Å
Volume 261.4 Å³ per formula unit, formation energy -1.938 eV/atom
Same arrangement of atoms: Li6CoCl8, Na6FeCl8, Li6MgCl8, Li6VF8

## Relaxed crystal structures (±3 kJ/mol per atom)

Li2FeCl4
Space group P1 (No. 1), 70 atoms in the conventional cell
Cell: a = 7.192 Å, b = 7.327 Å, c = 29.893 Å, α = 90.26 °, β = 96.79 °, γ = 118.83 °
Li: neighbours 4 to 6 Cl at 2.24–2.89 Å
Fe: neighbours 6 Cl at 2.33–2.64 Å
Cl: neighbours 0 to 3 Fe at 2.33–2.64 Å, 0 to 4 Li at 2.24–2.89 Å
Volume 136.7 Å³ per formula unit, formation energy -1154 kJ/mol

---

Li2FeCl4
Space group Imma (No. 74), 28 atoms in the conventional cell
Cell: a = 7.267 Å, b = 7.352 Å, c = 10.179 Å
Li ×4 at 0.7500 0.7500 0.7500; neighbours 6 Cl at 2.51–2.54 Å
Li ×4 at 0.0000 0.2500 0.8638; neighbours 4 Cl at 2.33–2.37 Å
Fe ×4 at 0.5000 0.5000 0.0000; neighbours 6 Cl at 2.42–2.51 Å
Cl ×8 at 0.2353 0.7500 0.5005; neighbours 2 Li at 2.37–2.54 Å, 2 Fe at 2.51 Å
Cl ×8 at 0.0000 0.5143 0.7377; neighbours 3 Li at 2.33–2.51 Å, 1 Fe at 2.42 Å
Volume 136.0 Å³ per formula unit, formation energy -1168 kJ/mol

---

LiFeMoClO4
Space group P2_1/m (No. 11), 16 atoms in the conventional cell
Cell: a = 5.005 Å, b = 6.866 Å, c = 7.034 Å, β = 91.46 °
Li ×2 at 0.5000 0.5000 0.0000; neighbours 4 O at 2.06–2.17 Å, 2 Cl at 2.55 Å
Fe ×2 at 0.1846 0.2500 0.7487; neighbours 4 O at 2.02–2.23 Å, 2 Cl at 2.48–2.54 Å
Mo ×2 at 0.0016 0.7500 0.7634; neighbours 4 O at 1.73–1.78 Å
Cl ×2 at 0.3083 0.7500 0.2274; neighbours 2 Fe at 2.48–2.54 Å, 2 Li at 2.55 Å
O ×2 at 0.1525 0.2500 0.4600; neighbours 1 Mo at 1.73 Å, 1 Fe at 2.03 Å
O ×2 at 0.2519 0.2500 0.0635; neighbours 1 Mo at 1.78 Å, 2 Li at 2.17 Å, 1 Fe at 2.23 Å
O ×4 at 0.7937 0.4600 0.2078; neighbours 1 Mo at 1.78 Å, 1 Fe at 2.02 Å, 1 Li at 2.06 Å
Volume 120.8 Å³ per formula unit, formation energy -1479 kJ/mol

---

LiFe2Cl2O2
Space group P2/c (No. 13), 42 atoms in the conventional cell
Cell: a = 5.143 Å, b = 24.033 Å, c = 5.242 Å, β = 96.83 °
Li ×2 at 0.0000 0.0126 0.2500; neighbours 4 Cl at 2.26–2.36 Å
Li ×2 at 0.5000 0.6498 0.2500; neighbours 4 Cl at 2.28–2.39 Å
Li ×2 at 0.5000 0.3199 0.2500; neighbours 4 Cl at 2.24–2.36 Å
Fe ×2 at 0.0000 0.2020 0.2500; neighbours 4 O at 1.98–2.22 Å, 2 Cl at 2.57 Å
Fe ×2 at 0.0000 0.8602 0.2500; neighbours 4 O at 1.95–1.98 Å, 2 Cl at 2.58 Å
Fe ×2 at 0.0000 0.5344 0.2500; neighbours 4 O at 1.97–2.25 Å, 2 Cl at 2.55 Å
Fe ×2 at 0.5000 0.1335 0.2500; neighbours 4 O at 1.99–2.22 Å, 2 Cl at 2.56 Å
Fe ×2 at 0.5000 0.8044 0.2500; neighbours 4 O at 1.95–1.98 Å, 2 Cl at 2.57 Å
Fe ×2 at 0.5000 0.4721 0.2500; neighbours 4 O at 1.96–1.98 Å, 2 Cl at 2.57 Å
Cl ×4 at 0.2441 0.0575 0.9846; neighbours 2 Li at 2.26–2.36 Å, 2 Fe at 2.56 Å
Cl ×4 at 0.2543 0.7221 0.0195; neighbours 2 Li at 2.24–2.39 Å, 2 Fe at 2.57 Å
Cl ×4 at 0.2454 0.3903 0.0260; neighbours 2 Li at 2.28–2.36 Å, 2 Fe at 2.55 Å
O ×4 at 0.2627 0.8513 0.0141; neighbours 4 Fe at 1.95–2.22 Å
O ×4 at 0.2655 0.5196 0.0163; neighbours 4 Fe at 1.96–2.25 Å
O ×4 at 0.2375 0.1867 0.9865; neighbours 4 Fe at 1.95–2.22 Å
Volume 107.2 Å³ per formula unit, formation energy -1066 kJ/mol

---

LiFeWClO4
Space group P2_1/m (No. 11), 16 atoms in the conventional cell
Cell: a = 5.011 Å, b = 6.884 Å, c = 7.059 Å, β = 91.65 °
Li ×2 at 0.5000 0.0000 0.5000; neighbours 4 O at 2.06–2.17 Å, 2 Cl at 2.56 Å
Fe ×2 at 0.8114 0.7500 0.7515; neighbours 4 O at 2.02–2.24 Å, 2 Cl at 2.49–2.54 Å
W ×2 at 0.9985 0.2500 0.7363; neighbours 4 O at 1.75–1.79 Å
Cl ×2 at 0.6949 0.2500 0.2748; neighbours 2 Fe at 2.49–2.54 Å, 2 Li at 2.56 Å
O ×2 at 0.2538 0.2500 0.5638; neighbours 1 W at 1.79 Å, 2 Li at 2.17 Å, 1 Fe at 2.24 Å
O ×2 at 0.1536 0.2500 0.9612; neighbours 1 W at 1.75 Å, 1 Fe at 2.03 Å
O ×4 at 0.7924 0.0397 0.7071; neighbours 1 W at 1.79 Å, 1 Fe at 2.02 Å, 1 Li at 2.06 Å
Volume 121.7 Å³ per formula unit, formation energy -1556 kJ/mol

---

MgFe2Cl2O2
Space group P-4m2 (No. 115), 7 atoms in the conventional cell
Cell: a = 3.975 Å, c = 9.235 Å
Mg ×1 at 0.0000 0.0000 0.5000; neighbours 4 Cl at 2.35 Å
Fe ×1 at 0.0000 0.0000 0.0000; neighbours 4 O at 1.99 Å
Fe ×1 at 0.5000 0.5000 0.0000; neighbours 4 O at 1.99 Å
Cl ×2 at 0.5000 0.0000 0.3633; neighbours 2 Mg at 2.35 Å
O ×2 at 0.5000 0.0000 0.9864; neighbours 4 Fe at 1.99 Å
Volume 145.9 Å³ per formula unit, formation energy -1057 kJ/mol

---

Mg4FeClO13
Space group P1 (No. 1), 19 atoms in the conventional cell
Cell: a = 5.201 Å, b = 5.711 Å, c = 8.759 Å, α = 106.00 °, β = 92.48 °, γ = 115.24 °
Mg ×1 at 0.0661 0.0688 0.0016; neighbours 5 O at 1.90–2.17 Å
Mg ×1 at 0.1596 0.7018 0.1717; neighbours 5 O at 1.87–2.33 Å
Mg ×1 at 0.0155 0.2215 0.3761; neighbours 5 O at 1.86–2.31 Å
Mg ×1 at 0.8334 0.3024 0.7715; neighbours 5 O at 1.93–2.15 Å, 1 Cl at 2.71 Å
Fe ×1 at 0.9904 0.8243 0.5728; neighbours 6 O at 1.82–2.56 Å, 1 Cl at 2.99 Å
Cl ×1 at 0.3519 0.7346 0.8027; neighbours 1 O at 1.68 Å, 1 Mg at 2.71 Å, 1 Fe at 2.99 Å
O ×1 at 0.7145 0.8360 0.4128; neighbours 1 O at 1.45 Å, 1 Fe at 2.00 Å, 1 Mg at 2.21 Å
O ×1 at 0.8007 0.4184 0.5600; neighbours 1 O at 1.52 Å, 1 Fe at 2.06 Å, 2 Mg at 2.15–2.31 Å
O ×1 at 0.9451 0.0188 0.7635; neighbours 1 Fe at 1.82 Å, 2 Mg at 1.93–2.06 Å
O ×1 at 0.6305 0.2828 0.9775; neighbours 2 O at 1.44 Å, 1 Mg at 2.14 Å
O ×1 at 0.8322 0.2944 0.1016; neighbours 1 O at 1.45 Å, 2 Mg at 2.11–2.17 Å
O ×1 at 0.2027 0.6446 0.4081; neighbours 1 O at 1.46 Å, 2 Mg at 2.11–2.20 Å, 1 Fe at 2.15 Å
O ×1 at 0.2821 0.1725 0.5323; neighbours 1 O at 1.39 Å, 1 Fe at 2.06 Å, 1 Mg at 2.06 Å
O ×1 at 0.0798 0.6917 0.9054; neighbours 1 Cl at 1.68 Å, 3 Mg at 1.99–2.33 Å
O ×1 at 0.3431 0.4737 0.0654; neighbours 1 O at 1.40 Å, 2 Mg at 1.99–2.03 Å
O ×1 at 0.1094 0.0165 0.2043; neighbours 3 Mg at 1.86–1.90 Å
O ×1 at 0.4904 0.7970 0.5100; neighbours 2 O at 1.45 Å, 1 Fe at 2.56 Å
O ×1 at 0.5375 0.3618 0.6398; neighbours 2 O at 1.39–1.52 Å, 1 Mg at 2.08 Å
O ×1 at 0.6149 0.5383 0.0229; neighbours 2 O at 1.40–1.44 Å
Volume 222.3 Å³ per formula unit, formation energy -2053 kJ/mol

---

MgFe2Cl2O2
Space group Pmm2 (No. 25), 7 atoms in the conventional cell
Cell: a = 3.726 Å, b = 3.788 Å, c = 7.713 Å
Mg ×1 at 0.0000 0.5000 0.3581; neighbours 1 O at 1.93 Å, 5 Cl at 2.39–2.66 Å
Fe ×1 at 0.0000 0.0000 0.0451; neighbours 4 O at 1.96–2.03 Å
Fe ×1 at 0.5000 0.5000 0.8840; neighbours 4 O at 1.94–2.54 Å, 2 Cl at 2.50 Å
Cl ×1 at 0.5000 0.0000 0.3791; neighbours 4 Mg at 2.66 Å
Cl ×1 at 0.0000 0.5000 0.6686; neighbours 1 Mg at 2.39 Å, 2 Fe at 2.50 Å
O ×1 at 0.5000 0.0000 0.9400; neighbours 4 Fe at 1.94–2.03 Å
O ×1 at 0.0000 0.5000 0.1080; neighbours 1 Mg at 1.93 Å, 4 Fe at 1.96–2.54 Å
Volume 108.9 Å³ per formula unit, formation energy -1112 kJ/mol